## Relaxed crystal structures (calculated, ±0.05 eV/atom)

### MgCu4TiS4
Space group I-42m (No. 121), 20 atoms in the conventional cell
Cell: a = 5.568 Å, c = 11.177 Å
Mg ×2 at 0.5000 0.5000 0.5000; neighbours 4 S at 2.42 Å
Ti ×2 at 0.5000 0.5000 0.0000; neighbours 4 S at 2.45 Å
Cu ×4 at 0.0000 0.5000 0.0000; neighbours 4 S at 2.44 Å
Cu ×4 at 0.5000 0.5000 0.2509; neighbours 4 S at 2.38–2.41 Å
S ×8 at 0.2483 0.2483 0.1283; neighbours 4 Cu at 2.38–2.44 Å, 1 Mg at 2.42 Å, 1 Ti at 2.45 Å
Volume 173.2 Å³ per formula unit, formation energy -0.550 eV/atom

---

### Ba4Cu3Ge20
Space group Pm-3n (No. 223), 54 atoms in the conventional cell
Cell: a = 10.625 Å
Ba ×6 at 0.2500 0.0000 0.5000; neighbours 20 Ge at 3.53–4.10 Å, 4 Cu at 3.76 Å, 2 Ba at 5.31 Å
Ba ×2 at 0.0000 0.0000 0.0000; neighbours 20 Ge at 3.37–3.59 Å
Cu ×6 at 0.5000 0.0000 0.7500; neighbours 4 Ge at 2.40 Å, 4 Ba at 3.76 Å
Ge ×24 at 0.0000 0.1195 0.6839; neighbours 1 Cu at 2.40 Å, 3 Ge at 2.50–2.54 Å, 4 Ba at 3.53–4.10 Å
Ge ×16 at 0.3170 0.6830 0.3170; neighbours 4 Ge at 2.47–2.50 Å, 4 Ba at 3.37–3.95 Å
Volume 599.8 Å³ per formula unit, formation energy -0.317 eV/atom

---

### LiV2OF7
Space group Imm2 (No. 44), 22 atoms in the conventional cell
Cell: a = 5.916 Å, b = 6.356 Å, c = 6.679 Å
Li ×2 at 0.0000 0.5000 0.7676; neighbours 5 F at 1.98–2.21 Å, 1 O at 2.03 Å
V ×4 at 0.7432 0.0000 0.7394; neighbours 5 F at 1.77–1.98 Å, 1 O at 1.82 Å
O ×2 at 0.5000 0.0000 0.5719; neighbours 2 V at 1.82 Å, 1 Li at 2.03 Å
F ×2 at 0.0000 0.5000 0.4369; neighbours 2 V at 1.95 Å, 1 Li at 2.21 Å
F ×2 at 0.0000 0.0000 0.9293; neighbours 2 V at 1.98 Å
F ×2 at 0.5000 0.5000 0.0586; neighbours 2 V at 1.94 Å
F ×8 at 0.2661 0.7776 0.2515; neighbours 1 V at 1.77 Å, 1 Li at 1.98 Å
Volume 125.6 Å³ per formula unit, formation energy -2.864 eV/atom